# Relaxed crystal structures (computed, from a machine-learned potential, ±0.07 eV per atom)

### Np2C3
Space group I-43d (No. 220), 40 atoms in the conventional cell
Cell: a = 8.067 Å
Np ×16 at 0.4519 0.5481 0.0481; neighbours 9 C at 2.44–2.77 Å, 11 Np at 3.35–3.66 Å
C ×24 at 0.2500 0.7875 0.0000; neighbours 1 C at 1.41 Å, 6 Np at 2.44–2.77 Å
Volume 65.6 Å³ per formula unit, formation energy -1.19 eV per formula unit
Same arrangement of atoms: Sm2C3, Nd2C3, Tb2C3, Pu2C3

### K3PSe16
Space group Fd-3 (No. 203), 160 atoms in the conventional cell, origin choice 2
Cell: a = 16.301 Å
K ×8 at 0.6250 0.6250 0.1250; neighbours 12 Se at 3.69 Å
K ×16 at 0.7500 0.7500 0.5000; neighbours 12 Se at 3.48–3.67 Å
P ×8 at 0.8750 0.8750 0.3750; neighbours 4 Se at 2.20 Å
Se ×96 at 0.6130 0.8217 0.2358; neighbours 2 Se at 2.37 Å, 2 K at 3.67 Å
Se ×32 at 0.9529 0.9529 0.2971; neighbours 1 P at 2.20 Å, 3 K at 3.48 Å
Volume 541.5 Å³ per formula unit, formation energy -8.25 eV per formula unit
Same arrangement of atoms: Rb3AsSe16

### Ta2MoIr
Space group Fm-3m (No. 225), 16 atoms in the conventional cell
Cell: a = 6.365 Å
Ta ×8 at 0.2500 0.7500 0.2500; neighbours 4 Ir at 2.76 Å, 4 Mo at 2.76 Å, 6 Ta at 3.18 Å
Mo ×4 at 0.0000 0.5000 0.0000; neighbours 8 Ta at 2.76 Å, 6 Ir at 3.18 Å
Ir ×4 at 0.0000 0.5000 0.5000; neighbours 8 Ta at 2.76 Å, 6 Mo at 3.18 Å
Volume 64.5 Å³ per formula unit, formation energy -1.67 eV per formula unit
Same arrangement of atoms: YAgAu2, VCo2Zn, YbYRh2, Mg2RhCd

### FeZr3F6
Space group P1 (No. 1), 10 atoms in the conventional cell
Cell: a = 5.131 Å, b = 5.134 Å, c = 5.847 Å, α = 78.28 °, β = 84.26 °, γ = 70.75 °
Zr ×1 at 0.0547 0.6208 0.5418; neighbours 5 F at 2.24–2.39 Å
Zr ×1 at 0.7211 0.3123 0.4704; neighbours 5 F at 2.23–2.43 Å
Zr ×1 at 0.3783 0.9776 0.5055; neighbours 4 F at 2.17–2.21 Å
Fe ×1 at 0.8596 0.9658 0.9523; neighbours 5 F at 1.99–2.24 Å
F ×1 at 0.2371 0.7650 0.8368; neighbours 1 Fe at 1.99 Å, 2 Zr at 2.20–2.39 Å
F ×1 at 0.5606 0.1431 0.1812; neighbours 1 Fe at 2.03 Å, 2 Zr at 2.17–2.37 Å
F ×1 at 0.0720 0.9926 0.2592; neighbours 3 Zr at 2.21–2.43 Å, 1 Fe at 2.24 Å
F ×1 at 0.8332 0.3796 0.8071; neighbours 1 Fe at 2.09 Å, 2 Zr at 2.23 Å
F ×1 at 0.8996 0.5904 0.2045; neighbours 1 Fe at 2.14 Å, 2 Zr at 2.23–2.25 Å
F ×1 at 0.3839 0.2527 0.7413; neighbours 3 Zr at 2.17–2.28 Å
Volume 142.3 Å³ per formula unit, formation energy -22.84 eV per formula unit

### RhRu3H3C12O12
Space group P-1 (No. 2), 62 atoms in the conventional cell
Cell: a = 8.176 Å, b = 9.051 Å, c = 13.468 Å, α = 82.58 °, β = 80.40 °, γ = 68.69 °
H ×2 at 0.6114 0.8612 0.3832; neighbours 2 Ru at 1.77 Å
H ×2 at 0.7989 0.5762 0.3658; neighbours 2 Ru at 1.77 Å
H ×2 at 0.4941 0.6829 0.3107; neighbours 2 Ru at 1.76 Å
Ru ×2 at 0.4841 0.8814 0.2842; neighbours 2 H at 1.76–1.78 Å, 3 C at 1.91 Å, 1 Rh at 2.75 Å, 2 Ru at 2.91 Å
Ru ×2 at 0.8382 0.7581 0.3433; neighbours 2 H at 1.77 Å, 3 C at 1.90–1.93 Å, 1 Rh at 2.75 Å, 2 Ru at 2.90 Å
Ru ×2 at 0.7031 0.5488 0.2641; neighbours 2 H at 1.77 Å, 3 C at 1.91 Å, 1 Rh at 2.74 Å, 2 Ru at 2.90–2.91 Å
Rh ×2 at 0.7813 0.7903 0.1446; neighbours 3 C at 1.92–1.94 Å, 3 Ru at 2.74 Å
C ×2 at 0.8092 0.9957 0.1109; neighbours 1 O at 1.14 Å, 1 Rh at 1.94 Å
C ×2 at 0.6531 0.7950 0.0362; neighbours 1 O at 1.14 Å, 1 Rh at 1.92 Å
C ×2 at 0.0105 0.6547 0.0858; neighbours 1 O at 1.14 Å, 1 Rh at 1.93 Å
C ×2 at 0.4709 0.0982 0.2609; neighbours 1 O at 1.14 Å, 1 Ru at 1.91 Å
C ×2 at 0.3332 0.9024 0.1857; neighbours 1 O at 1.14 Å, 1 Ru at 1.91 Å
C ×2 at 0.2971 0.9110 0.3951; neighbours 1 O at 1.14 Å, 1 Ru at 1.92 Å
C ×2 at 0.8531 0.7251 0.4863; neighbours 1 O at 1.14 Å, 1 Ru at 1.93 Å
C ×2 at 0.0805 0.6392 0.3029; neighbours 1 O at 1.14 Å, 1 Ru at 1.90 Å
C ×2 at 0.8750 0.9563 0.3238; neighbours 1 O at 1.14 Å, 1 Ru at 1.90 Å
C ×2 at 0.5893 0.5132 0.1609; neighbours 1 O at 1.14 Å, 1 Ru at 1.91 Å
C ×2 at 0.6200 0.4140 0.3661; neighbours 1 O at 1.14 Å, 1 Ru at 1.92 Å
C ×2 at 0.9261 0.3937 0.2191; neighbours 1 O at 1.14 Å, 1 Ru at 1.91 Å
O ×2 at 0.8282 0.1148 0.0885; neighbours 1 C at 1.14 Å
O ×2 at 0.5805 0.8022 0.9693; neighbours 1 C at 1.14 Å
O ×2 at 0.1413 0.5750 0.0458; neighbours 1 C at 1.14 Å
O ×2 at 0.4636 0.2272 0.2492; neighbours 1 C at 1.14 Å
O ×2 at 0.2380 0.9146 0.1294; neighbours 1 C at 1.14 Å
O ×2 at 0.1845 0.9253 0.4599; neighbours 1 C at 1.14 Å
O ×2 at 0.8663 0.7046 0.5705; neighbours 1 C at 1.14 Å
O ×2 at 0.2262 0.5669 0.2807; neighbours 1 C at 1.14 Å
O ×2 at 0.8978 0.0749 0.3127; neighbours 1 C at 1.14 Å
O ×2 at 0.5177 0.4918 0.1018; neighbours 1 C at 1.14 Å
O ×2 at 0.5626 0.3407 0.4276; neighbours 1 C at 1.14 Å
O ×2 at 0.0590 0.3009 0.1923; neighbours 1 C at 1.14 Å
Volume 456.5 Å³ per formula unit, formation energy -20.15 eV per formula unit

### Eu5Ge3
Space group I4/mcm (No. 140), 32 atoms in the conventional cell
Cell: a = 7.964 Å, c = 15.113 Å
Eu ×16 at 0.6773 0.1773 0.3563; neighbours 5 Ge at 3.20–3.34 Å, 11 Eu at 3.61–4.34 Å
Eu ×4 at 0.0000 0.0000 0.5000; neighbours 6 Ge at 3.20–3.78 Å, 8 Eu at 3.65 Å
Ge ×8 at 0.3858 0.8858 0.0000; neighbours 1 Ge at 2.57 Å, 8 Eu at 3.20–3.22 Å
Ge ×4 at 0.0000 0.0000 0.2500; neighbours 10 Eu at 3.34–3.78 Å
Volume 239.6 Å³ per formula unit, formation energy -5.36 eV per formula unit
Same arrangement of atoms: Ta5Si3, Cr5B3, V5Si3, Ca5Ge3

### KAgBr3
Space group P4mm (No. 99), 5 atoms in the conventional cell
Cell: a = 5.268 Å, c = 5.268 Å
K ×1 at 0.5000 0.5000 0.0079; neighbours 12 Br at 3.71–3.74 Å
Ag ×1 at 0.0000 0.0000 0.5129; neighbours 6 Br at 2.63 Å
Br ×2 at 0.0000 0.5000 0.5131; neighbours 2 Ag at 2.63 Å, 4 K at 3.71–3.74 Å
Br ×1 at 0.0000 0.0000 0.0129; neighbours 2 Ag at 2.63 Å, 4 K at 3.73 Å
Volume 146.2 Å³ per formula unit, formation energy -4.62 eV per formula unit

---

### U2Ni5Cu5
Space group Cm (No. 8), 24 atoms in the conventional cell
Cell: a = 8.482 Å, b = 4.807 Å, c = 8.395 Å, β = 108.73 °
U ×2 at 0.9962 0.0000 0.0022; neighbours 10 Ni at 2.80–3.03 Å, 6 Cu at 2.85–2.88 Å, 10 U at 4.81–4.87 Å
U ×2 at 0.9960 0.5000 0.4997; neighbours 7 Ni at 2.82–3.03 Å, 9 Cu at 2.83–2.88 Å, 10 U at 4.81–4.87 Å
Cu ×4 at 0.6894 0.7475 0.8124; neighbours 3 Cu at 2.38–2.43 Å, 6 Ni at 2.43–2.89 Å, 3 U at 2.85–2.88 Å
Cu ×4 at 0.6893 0.2469 0.3108; neighbours 3 Cu at 2.37–2.46 Å, 6 Ni at 2.40–2.89 Å, 3 U at 2.85–2.88 Å
Cu ×2 at 0.6891 0.5000 0.5647; neighbours 4 Cu at 2.39–2.46 Å, 5 Ni at 2.45–2.88 Å, 3 U at 2.83–2.86 Å
Ni ×2 at 0.6888 0.0000 0.0625; neighbours 4 Cu at 2.40–2.43 Å, 5 Ni at 2.45–2.89 Å, 3 U at 2.81–2.86 Å
Ni ×2 at 0.9387 0.5000 0.8126; neighbours 5 Cu at 2.43–2.45 Å, 4 Ni at 2.46–2.85 Å, 3 U at 2.82–2.84 Å
Ni ×2 at 0.9378 0.0000 0.3115; neighbours 5 Cu at 2.42–2.48 Å, 4 Ni at 2.45–2.86 Å, 3 U at 2.80–2.83 Å
Ni ×2 at 0.8730 0.0000 0.6252; neighbours 9 Cu at 2.82–2.89 Å, 3 Ni at 2.83–2.86 Å, 4 U at 2.95–3.03 Å
Ni ×2 at 0.8730 0.5000 0.1253; neighbours 6 Cu at 2.81–2.89 Å, 6 Ni at 2.82–2.89 Å, 4 U at 2.94–3.03 Å
Volume 162.1 Å³ per formula unit, formation energy -1.50 eV per formula unit